Crystal structures (computed, ±0.05 eV per atom)

### Ba2YV3O8
Space group I4/mcm (No. 140), 56 atoms in the conventional cell
Cell: a = 5.553 Å, c = 23.304 Å
Ba ×8 at 0.5000 0.5000 0.3323
Y ×4 at 0.5000 0.5000 0.5000
V ×4 at 0.5000 0.0000 0.2500
V ×8 at 0.0000 0.5000 0.4200
O ×8 at 0.7500 0.2500 0.2500
O ×8 at 0.5000 0.0000 0.3411
O ×16 at 0.2590 0.2410 0.4405
Volume 179.7 Å³ per formula unit, formation energy -41.85 eV per formula unit

---

### KGe
Space group P-43n (No. 218), 64 atoms in the conventional cell
Cell: a = 12.665 Å
K ×24 at 0.8363 0.5660 0.6409
K ×8 at 0.3333 0.3333 0.3333
Ge ×24 at 0.4219 0.0658 0.3210
Ge ×8 at 0.5718 0.5718 0.5718
Volume 63.5 Å³ per formula unit, formation energy -0.44 eV per formula unit
Same arrangement of atoms: CsSn, RbSi, KSi, RbGe

---

### Na14Zn6Si5Ge2S7O48
Space group P1 (No. 1), 246 atoms in the conventional cell
Cell: a = 9.063 Å, b = 15.129 Å, c = 22.141 Å, α = 86.96 °, β = 88.05 °, γ = 88.41 °
Na: neighbours 5 to 9 O at 2.17–3.05 Å
Zn: neighbours 3 to 6 O at 1.83–2.35 Å
Si: neighbours 4 O at 1.58–1.74 Å
Ge: neighbours 4 to 5 O at 1.71–2.19 Å
S: neighbours 4 O at 1.43–1.59 Å
O: neighbours 0 to 1 S at 1.43–1.59 Å, 0 to 1 Zn at 1.83–2.35 Å, 0 to 4 Na at 2.17–3.05 Å, 0 to 1 Si at 1.58–1.74 Å, 0 to 1 Ge at 1.71–2.19 Å
Volume 1009.6 Å³ per formula unit, formation energy -173.32 eV per formula unit

---

### MnH9C2P2NO7
Space group Cc (No. 9), 88 atoms in the conventional cell
Cell: a = 6.691 Å, b = 8.785 Å, c = 12.952 Å, β = 95.63 °
Mn ×4 at 0.3033 0.9624 0.7576
P ×4 at 0.8089 0.8570 0.7187
P ×4 at 0.3009 0.8579 0.4946
H ×4 at 0.2957 0.1760 0.5410
H ×4 at 0.7292 0.7843 0.4396
H ×4 at 0.6211 0.1919 0.7731
H ×4 at 0.8467 0.1367 0.7916
H ×4 at 0.6169 0.2082 0.3864
H ×4 at 0.9121 0.9320 0.5581
H ×4 at 0.6593 0.9924 0.5622
H ×4 at 0.4700 0.6240 0.4616
H ×4 at 0.4818 0.6643 0.5965
C ×4 at 0.7658 0.9003 0.5805
C ×4 at 0.4947 0.7131 0.5201
N ×4 at 0.7039 0.7653 0.5165
O ×4 at 0.7551 0.2199 0.8062
O ×4 at 0.4710 0.4692 0.7608
O ×4 at 0.3825 0.1929 0.7201
O ×4 at 0.6154 0.8759 0.7698
O ×4 at 0.6133 0.2576 0.4556
O ×4 at 0.2557 0.9290 0.5946
O ×4 at 0.3605 0.9673 0.4148
Volume 189.4 Å³ per formula unit, formation energy -27.07 eV per formula unit

---

### Ca3Co4Sn13
Space group Pm-3n (No. 223), 40 atoms in the conventional cell
Cell: a = 9.523 Å
Ca ×6 at 0.0000 0.5000 0.2500
Co ×8 at 0.2500 0.7500 0.2500
Sn ×2 at 0.0000 0.0000 0.0000
Sn ×24 at 0.1575 0.6988 0.0000
Volume 431.8 Å³ per formula unit, formation energy -6.48 eV per formula unit
Same arrangement of atoms: Ca3Pt4Sn13, Eu3Rh4Pb13

---

### BaMgSi
Space group Pnma (No. 62), 12 atoms in the conventional cell
Cell: a = 8.158 Å, b = 4.762 Å, c = 8.411 Å
Ba ×4 at 0.0125 0.2500 0.1808
Mg ×4 at 0.1441 0.2500 0.5690
Si ×4 at 0.7981 0.2500 0.6070
Volume 81.7 Å³ per formula unit, formation energy -1.30 eV per formula unit


Crystal structure (±3 kJ/mol per atom)

Mo2P3O11
Space group C2 (No. 5), 64 atoms in the conventional cell
Cell: a = 11.147 Å, b = 8.633 Å, c = 9.054 Å, β = 109.98 °
Mo ×4 at 0.1415 0.2388 0.7740; neighbours 6 O at 1.99–2.09 Å, 1 Mo at 2.65 Å
Mo ×4 at 0.8621 0.7638 0.7254; neighbours 6 O at 1.93–2.08 Å, 1 Mo at 2.65 Å
P ×4 at 0.1058 0.4469 0.4503; neighbours 4 O at 1.50–1.59 Å
P ×4 at 0.1067 0.5536 0.9522; neighbours 4 O at 1.48–1.59 Å
P ×2 at 0.0000 0.0435 0.0000; neighbours 4 O at 1.51–1.54 Å
P ×2 at 0.0000 0.9575 0.5000; neighbours 4 O at 1.51–1.54 Å
O ×4 at 0.9131 0.1428 0.0571; neighbours 1 P at 1.51 Å, 1 Mo at 2.01 Å
O ×4 at 0.1871 0.3651 0.6033; neighbours 1 P at 1.54 Å, 2 Mo at 2.08 Å
O ×4 at 0.9590 0.6683 0.1749; neighbours 1 P at 1.51 Å, 1 Mo at 2.06 Å
O ×4 at 0.9607 0.3321 0.6755; neighbours 1 P at 1.50 Å, 1 Mo at 2.07 Å
O ×4 at 0.1835 0.6405 0.1057; neighbours 1 P at 1.55 Å, 2 Mo at 2.06 Å
O ×4 at 0.5831 0.5537 0.6366; neighbours 1 P at 1.51 Å, 1 Mo at 1.99 Å
O ×4 at 0.5825 0.4390 0.1346; neighbours 1 P at 1.54 Å, 1 Mo at 1.93 Å
O ×4 at 0.1879 0.4350 0.9141; neighbours 1 P at 1.48 Å, 1 Mo at 2.07 Å
O ×4 at 0.0873 0.8542 0.4425; neighbours 1 P at 1.54 Å, 1 Mo at 1.96 Å
O ×2 at 0.0000 0.4662 0.0000; neighbours 2 P at 1.59 Å
O ×4 at 0.1839 0.5675 0.4062; neighbours 1 P at 1.50 Å, 1 Mo at 2.03 Å
O ×2 at 0.0000 0.5348 0.5000; neighbours 2 P at 1.59 Å
Volume 204.7 Å³ per formula unit, formation energy -3442 kJ/mol